Crystal structures (calculated, ±0.05 eV/atom)

PrNi5
Space group P6/mmm (No. 191), 6 atoms in the conventional cell
Cell: a = 4.935 Å, c = 3.951 Å
Pr ×1 at 0.0000 0.0000 0.0000; neighbours 18 Ni at 2.85–3.16 Å, 8 Pr at 3.95–4.93 Å
Ni ×2 at 0.3333 0.6667 0.0000; neighbours 9 Ni at 2.44–2.85 Å, 3 Pr at 2.85 Å
Ni ×3 at 0.5000 0.0000 0.5000; neighbours 8 Ni at 2.44–2.47 Å, 4 Pr at 3.16 Å
Volume 83.3 Å³ per formula unit, formation energy -0.287 eV/atom
Same arrangement of atoms: LaNi5, SmNi5, EuNi5, ThFe5

Li2Mn2Si3O9
Space group Pnma (No. 62), 64 atoms in the conventional cell
Cell: a = 11.422 Å, b = 10.105 Å, c = 7.283 Å
Li ×8 at 0.2432 0.5565 0.4624; neighbours 3 O at 1.86–2.07 Å
Mn ×8 at 0.4393 0.5694 0.1620; neighbours 4 O at 2.00–2.15 Å
Si ×4 at 0.4565 0.7500 0.4925; neighbours 4 O at 1.61–1.64 Å
Si ×4 at 0.4253 0.2500 0.1439; neighbours 4 O at 1.62 Å
Si ×4 at 0.2789 0.2500 0.4863; neighbours 4 O at 1.60–1.66 Å
O ×4 at 0.4641 0.7500 0.7168; neighbours 2 Si at 1.62–1.64 Å
O ×8 at 0.4264 0.1167 0.0200; neighbours 1 Si at 1.62 Å, 1 Li at 2.07 Å, 2 Mn at 2.08–2.15 Å
O ×8 at 0.3938 0.6181 0.4178; neighbours 1 Si at 1.61 Å, 1 Li at 1.86 Å, 1 Mn at 2.00 Å
O ×4 at 0.4086 0.2500 0.5848; neighbours 2 Si at 1.64 Å
O ×8 at 0.2880 0.8839 0.0371; neighbours 1 Si at 1.60 Å, 1 Li at 1.86 Å, 1 Mn at 2.01 Å
O ×4 at 0.3056 0.2500 0.2626; neighbours 2 Si at 1.62–1.66 Å
Volume 210.1 Å³ per formula unit, formation energy -2.719 eV/atom